## Solid-state reactions, energies at 0 K (calculated, machine-learned potential)

LaCl3 + NdN -> LaN + NdCl3   17 ± 5 kcal/mol
Li2Se + ZnCl2 -> 2 LiCl + ZnSe   -38 ± 4 kcal/mol
Ag2O + SrBr2 -> 2 AgBr + SrO   -9 ± 2 kcal/mol
CaO + BaF2 -> CaF2 + BaO   15 ± 1.9 kcal/mol

* * *

## Relaxed crystal structure (±0.7 kcal/mol per atom)

LaCl3O7
Space group P1 (No. 1), 22 atoms in the conventional cell
Cell: a = 6.804 Å, b = 7.737 Å, c = 8.896 Å, α = 79.47 °, β = 87.96 °, γ = 77.58 °
La ×1 at 0.6978 0.6121 0.5846; neighbours 6 O at 2.28–2.78 Å, 4 Cl at 2.94–3.52 Å
La ×1 at 0.3026 0.3874 0.4157; neighbours 6 O at 2.28–2.78 Å, 4 Cl at 2.94–3.52 Å
Cl ×1 at 0.6805 0.2330 0.2725; neighbours 1 O at 1.69 Å, 1 La at 2.94 Å
Cl ×1 at 0.3199 0.7668 0.7277; neighbours 1 O at 1.69 Å, 1 La at 2.94 Å
Cl ×1 at 0.5177 0.1480 0.6883; neighbours 1 O at 1.68 Å, 1 La at 2.98 Å
Cl ×1 at 0.4827 0.8516 0.3119; neighbours 1 O at 1.68 Å, 1 La at 2.98 Å
Cl ×1 at 0.0176 0.8283 0.3979; neighbours 2 O at 1.57–1.60 Å, 2 La at 3.25–3.52 Å
Cl ×1 at 0.9828 0.1712 0.6020; neighbours 2 O at 1.57–1.60 Å, 2 La at 3.25–3.52 Å
O ×1 at 0.0024 0.3635 0.6345; neighbours 1 Cl at 1.60 Å, 2 La at 2.50–2.78 Å
O ×1 at 0.9980 0.6359 0.3655; neighbours 1 Cl at 1.60 Å, 2 La at 2.50–2.78 Å
O ×1 at 0.7665 0.9238 0.0163; neighbours 1 O at 1.21 Å
O ×1 at 0.2336 0.0775 0.9838; neighbours 1 O at 1.21 Å
O ×1 at 0.8834 0.9059 0.9123; neighbours 1 O at 1.21 Å
O ×1 at 0.1170 0.0952 0.0881; neighbours 1 O at 1.21 Å
O ×1 at 0.9904 0.4879 0.9351; neighbours 1 O at 1.20 Å
O ×1 at 0.0058 0.5131 0.0634; neighbours 1 O at 1.20 Å
O ×1 at 0.9179 0.8367 0.5591; neighbours 1 Cl at 1.57 Å, 1 La at 2.50 Å
O ×1 at 0.0825 0.1628 0.4408; neighbours 1 Cl at 1.57 Å, 1 La at 2.50 Å
O ×1 at 0.5597 0.7646 0.7726; neighbours 1 Cl at 1.69 Å, 1 La at 2.28 Å
O ×1 at 0.4406 0.2352 0.2276; neighbours 1 Cl at 1.69 Å, 1 La at 2.28 Å
O ×1 at 0.5217 0.3655 0.6259; neighbours 1 Cl at 1.68 Å, 2 La at 2.39–2.43 Å
O ×1 at 0.4788 0.6341 0.3744; neighbours 1 Cl at 1.68 Å, 2 La at 2.39–2.43 Å
Volume 224.8 Å³ per formula unit, formation energy -194 kcal/mol

* * *

## Ba2LaCl7 polymorphs (±7 meV/atom)

A) P2_1, 282.8 Å³ per formula unit, energy above the lowest 0 meV/atom; a = 6.804 Å, b = 15.686 Å, c = 10.601 Å, β = 90.8 °
   Ba: 10 Cl at 3.12–4.05 Å
   La: 7 Cl at 2.78–2.89 Å
   Cl: 1 La at 2.78–2.89 Å, 2 to 3 Ba at 3.12–4.05 Å

B) P-1, 302.2 Å³ per formula unit, energy above the lowest 50 meV/atom; a = 10.007 Å, b = 11.978 Å, c = 12.281 Å, α = 61.7 °, β = 73.7 °, γ = 70.7 °
   Ba: 8 to 9 Cl at 2.97–3.90 Å
   La: 7 to 8 Cl at 2.78–3.04 Å
   Cl: 0 to 2 La at 2.78–3.04 Å, 1 to 4 Ba at 2.97–3.90 Å

C) P2_1/c, 282.8 Å³ per formula unit, energy above the lowest 0 meV/atom; a = 6.805 Å, b = 15.685 Å, c = 10.600 Å, β = 90.8 °
   Ba: 10 Cl at 3.12–4.05 Å
   La: 7 Cl at 2.78–2.89 Å
   Cl: 1 La at 2.78–2.89 Å, 2 to 3 Ba at 3.12–4.05 Å

D) P2_1/c, 279.8 Å³ per formula unit, energy above the lowest 44 meV/atom; a = 7.500 Å, b = 14.537 Å, c = 10.300 Å, β = 94.7 °
   Ba: 8 to 9 Cl at 2.98–3.69 Å
   La: 8 Cl at 2.85–3.07 Å
   Cl: 1 to 2 La at 2.85–3.07 Å, 1 to 3 Ba at 2.98–3.69 Å